# Relaxed crystal structure (calculated, machine-learned potential, ±3 kJ/mol per atom)

Ba16Bi16O45
Space group Pmm2 (No. 25), 77 atoms in the conventional cell
Cell: a = 4.282 Å, b = 8.764 Å, c = 35.086 Å
Ba: neighbours 11 to 12 O at 2.90–3.25 Å
Bi: neighbours 4 to 6 O at 2.11–2.28 Å
O: neighbours 2 Bi at 2.11–2.28 Å, 4 Ba at 2.90–3.25 Å
Volume 1316.5 Å³ per formula unit, formation energy −14369 kJ/mol